# Relaxed crystal structure (computed, machine-learned potential, ±0.05 eV per atom)

Ca3In2As4
Space group Pnnm (No. 58), 18 atoms in the conventional cell
Cell: a = 6.573 Å, b = 16.072 Å, c = 4.310 Å
Ca ×4; neighbours 6 As at 2.95–3.34 Å, 3 In at 3.59–3.65 Å, 7 Ca at 3.63–4.31 Å
Ca ×2; neighbours 6 As at 2.91–3.16 Å, 4 In at 3.50 Å, 4 Ca at 3.63–4.31 Å
In ×4; neighbours 4 As at 2.63–2.69 Å, 1 In at 3.37 Å, 5 Ca at 3.50–3.65 Å
As ×4; neighbours 2 In at 2.63–2.67 Å, 4 Ca at 2.91–2.95 Å
As ×4; neighbours 2 In at 2.69 Å, 5 Ca at 3.02–3.34 Å
Volume 227.6 Å³ per formula unit, formation energy -8.71 eV per formula unit